# Relaxed crystal structures (calculated, ±0.05 eV/atom)

### C5F6
Space group C2/c (No. 15), 176 atoms in the conventional cell
Cell: a = 15.222 Å, b = 15.135 Å, c = 9.757 Å, β = 108.11 °
C ×8; neighbours 2 F at 1.34 Å, 2 C at 1.51–1.55 Å
C ×8; neighbours 3 C at 1.34–1.51 Å
C ×8; neighbours 3 C at 1.34–1.51 Å
C ×8; neighbours 2 F at 1.34 Å, 2 C at 1.51–1.55 Å
C ×8; neighbours 2 F at 1.33–1.34 Å, 2 C at 1.55 Å
C ×8; neighbours 2 F at 1.34 Å, 2 C at 1.51–1.55 Å
C ×8; neighbours 3 C at 1.34–1.51 Å
C ×8; neighbours 3 C at 1.34–1.51 Å
C ×8; neighbours 2 F at 1.33 Å, 2 C at 1.55 Å
C ×8; neighbours 2 F at 1.34 Å, 2 C at 1.51–1.55 Å
F ×8; neighbours 1 C at 1.34 Å
F ×8; neighbours 1 C at 1.33 Å
F ×8; neighbours 1 C at 1.33 Å
F ×8; neighbours 1 C at 1.35 Å
F ×8; neighbours 1 C at 1.34 Å
F ×8; neighbours 1 C at 1.34 Å
F ×8; neighbours 1 C at 1.34 Å
F ×8; neighbours 1 C at 1.35 Å
F ×8; neighbours 1 C at 1.35 Å
F ×8; neighbours 1 C at 1.34 Å
F ×8; neighbours 1 C at 1.34 Å
F ×8; neighbours 1 C at 1.34 Å
Volume 133.5 Å³ per formula unit, formation energy -1.123 eV/atom

### FeH18C3N9F6
Space group Pa-3 (No. 205), 296 atoms in the conventional cell
Cell: a = 14.001 Å
Fe ×4; neighbours 6 F at 1.94 Å
Fe ×4; neighbours 6 F at 1.94 Å
H ×24; neighbours 1 N at 1.01 Å
H ×24; neighbours 1 N at 1.01 Å
H ×24; neighbours 1 N at 1.01 Å
H ×24; neighbours 1 N at 1.01 Å
H ×24; neighbours 1 N at 1.01 Å
H ×24; neighbours 1 N at 1.01 Å
C ×24; neighbours 3 N at 1.33 Å
N ×24; neighbours 2 H at 1.01 Å, 1 C at 1.33 Å
N ×24; neighbours 2 H at 1.01 Å, 1 C at 1.33 Å
N ×24; neighbours 2 H at 1.01 Å, 1 C at 1.33 Å
F ×24; neighbours 1 Fe at 1.94 Å
F ×24; neighbours 1 Fe at 1.94 Å
Volume 343.1 Å³ per formula unit, formation energy -0.790 eV/atom
Same arrangement of atoms: AlH18C3N9F6, GaH18C3N9F6

### FeH12C2N2F5
Space group Pnma (No. 62), 88 atoms in the conventional cell
Cell: a = 9.466 Å, b = 7.788 Å, c = 9.823 Å
Fe ×4; neighbours 6 F at 1.91–1.97 Å
H ×4; neighbours 1 C at 1.08 Å
H ×8; neighbours 1 C at 1.09 Å
H ×8; neighbours 1 N at 1.03 Å
H ×8; neighbours 1 C at 1.09 Å
H ×4; neighbours 1 C at 1.08 Å
H ×8; neighbours 1 N at 1.03 Å
H ×4; neighbours 1 N at 1.02 Å
H ×4; neighbours 1 N at 1.02 Å
C ×4; neighbours 3 H at 1.08 Å, 1 N at 1.48 Å
C ×4; neighbours 3 H at 1.08 Å, 1 N at 1.48 Å
N ×4; neighbours 3 H at 1.02 Å, 1 C at 1.48 Å
N ×4; neighbours 3 H at 1.02 Å, 1 C at 1.48 Å
F ×8; neighbours 1 Fe at 1.91 Å
F ×4; neighbours 2 Fe at 1.97 Å
F ×8; neighbours 1 Fe at 1.91 Å
Volume 181.0 Å³ per formula unit, formation energy -1.002 eV/atom

### FeHC4PO3F3
Space group P-1 (No. 2), 52 atoms in the conventional cell
Cell: a = 7.958 Å, b = 8.116 Å, c = 12.556 Å, α = 79.16 °, β = 80.64 °, γ = 69.30 °
Fe ×2; neighbours 3 C at 1.80 Å, 2 P at 2.18 Å, 1 Fe at 2.64 Å
Fe ×2; neighbours 3 C at 1.79–1.80 Å, 2 P at 2.19 Å, 1 Fe at 2.64 Å
P ×2; neighbours 1 H at 1.40 Å, 1 C at 1.88 Å, 2 Fe at 2.18 Å
P ×2; neighbours 1 H at 1.40 Å, 1 C at 1.87 Å, 2 Fe at 2.20 Å
H ×2; neighbours 1 P at 1.40 Å
H ×2; neighbours 1 P at 1.40 Å
C ×2; neighbours 1 O at 1.14 Å, 1 Fe at 1.80 Å
C ×2; neighbours 1 O at 1.14 Å, 1 Fe at 1.80 Å
C ×2; neighbours 1 O at 1.15 Å, 1 Fe at 1.79 Å
C ×2; neighbours 3 F at 1.33 Å, 1 P at 1.87 Å
C ×2; neighbours 3 F at 1.33 Å, 1 P at 1.88 Å
C ×2; neighbours 1 O at 1.14 Å, 1 Fe at 1.80 Å
C ×2; neighbours 1 O at 1.14 Å, 1 Fe at 1.80 Å
C ×2; neighbours 1 O at 1.14 Å, 1 Fe at 1.80 Å
O ×2; neighbours 1 C at 1.14 Å
O ×2; neighbours 1 C at 1.14 Å
O ×2; neighbours 1 C at 1.15 Å
O ×2; neighbours 1 C at 1.14 Å
O ×2; neighbours 1 C at 1.14 Å
O ×2; neighbours 1 C at 1.14 Å
F ×2; neighbours 1 C at 1.34 Å
F ×2; neighbours 1 C at 1.34 Å
F ×2; neighbours 1 C at 1.33 Å
F ×2; neighbours 1 C at 1.34 Å
F ×2; neighbours 1 C at 1.34 Å
F ×2; neighbours 1 C at 1.33 Å
Volume 185.2 Å³ per formula unit, formation energy -0.964 eV/atom

### FeH12C2S2O12F6
Space group P-1 (No. 2), 35 atoms in the conventional cell
Cell: a = 6.494 Å, b = 6.701 Å, c = 9.515 Å, α = 105.81 °, β = 108.12 °, γ = 91.62 °
Fe ×1; neighbours 6 O at 2.09–2.12 Å
H ×2; neighbours 1 O at 0.97 Å
H ×2; neighbours 1 O at 0.97 Å
H ×2; neighbours 1 O at 0.97 Å
H ×2; neighbours 1 O at 0.97 Å
H ×2; neighbours 1 O at 0.97 Å
H ×2; neighbours 1 O at 0.97 Å
C ×2; neighbours 3 F at 1.32 Å, 1 S at 1.83 Å
S ×2; neighbours 3 O at 1.44 Å, 1 C at 1.83 Å
O ×2; neighbours 1 S at 1.44 Å
O ×2; neighbours 1 S at 1.45 Å
O ×2; neighbours 1 S at 1.45 Å
O ×2; neighbours 2 H at 0.97 Å, 1 Fe at 2.09 Å
O ×2; neighbours 2 H at 0.97 Å, 1 Fe at 2.12 Å
O ×2; neighbours 2 H at 0.97 Å, 1 Fe at 2.11 Å
F ×2; neighbours 1 C at 1.33 Å
F ×2; neighbours 1 C at 1.32 Å
F ×2; neighbours 1 C at 1.33 Å
Volume 375.8 Å³ per formula unit, formation energy -1.356 eV/atom

### LiFeCO3F2
Space group Pnma (No. 62), 32 atoms in the conventional cell
Cell: a = 5.903 Å, b = 6.303 Å, c = 8.351 Å
Li ×4; neighbours 2 O at 1.96–2.07 Å, 4 F at 2.00–2.31 Å
Fe ×4; neighbours 4 O at 1.98–2.50 Å, 4 F at 2.00–2.17 Å
C ×4; neighbours 3 O at 1.26–1.29 Å
O ×4; neighbours 1 C at 1.29 Å, 1 Li at 1.96 Å, 1 Fe at 2.02 Å
O ×4; neighbours 1 C at 1.26 Å, 1 Fe at 2.06 Å, 1 Li at 2.07 Å
O ×4; neighbours 1 C at 1.27 Å, 2 Fe at 1.98–2.50 Å
F ×8; neighbours 2 Fe at 2.00–2.17 Å, 2 Li at 2.00–2.31 Å
Volume 77.7 Å³ per formula unit, formation energy -2.058 eV/atom